K2O with oxides of group 14 (computed, ±3 kcal/mol)

element  reaction               energy per formula unit of product (kcal/mol)
C        CO2 + 2 K2O ⟶ K4CO4    -62
Si       SiO2 + 2 K2O ⟶ K4SiO4  -90
Ge       GeO2 + 2 K2O ⟶ K4GeO4  -92
Sn       SnO2 + 2 K2O ⟶ K4SnO4  -59
Pb       PbO2 + 2 K2O ⟶ K4PbO4  -69

---

K2O with oxides of group 13 (±1.5 kcal/mol)

- B: reaction B2O3 + K2O = 2 KBO2, energy per formula unit of product -41 kcal/mol
- Al: reaction Al2O3 + K2O = 2 KAlO2, energy per formula unit of product -28 kcal/mol
- Ga: reaction Ga2O3 + K2O = 2 KGaO2, energy per formula unit of product -28 kcal/mol
- In: reaction In2O3 + K2O = 2 KInO2, energy per formula unit of product -21 kcal/mol
- Tl: reaction Tl2O3 + K2O = 2 KTlO2, energy per formula unit of product -24 kcal/mol

---

K2O with oxides of the 3d metals (±0.07 eV)

| element | reaction | reaction energy per formula unit formed (eV) |
| --- | --- | --- |
| Sc | Sc2O3 + K2O ⟶ 2 KScO2 | -0.74 |
| Cr | Cr2O3 + K2O ⟶ 2 KCrO2 | -0.83 |
| Fe | Fe2O3 + K2O ⟶ 2 KFeO2 | -1.08 |